## Relaxed crystal structure (calculated, machine-learned potential, ±3 kJ/mol per atom)

Dy2P4O13
Space group P2_1/c (No. 14), 76 atoms in the conventional cell
Cell: a = 9.011 Å, b = 9.512 Å, c = 13.939 Å, β = 107.80 °
Dy ×4 at 0.2858 0.9919 0.0022
Dy ×4 at 0.2110 0.9955 0.5112
P ×4 at 0.0201 0.7247 0.5909
P ×4 at 0.0868 0.7623 0.8107
P ×4 at 0.2471 0.2766 0.6949
P ×4 at 0.4603 0.2790 0.9124
O ×4 at 0.0907 0.3131 0.7207
O ×4 at 0.1427 0.1712 0.9262
O ×4 at 0.0198 0.8807 0.5641
O ×4 at 0.1110 0.6353 0.8753
O ×4 at 0.1112 0.7154 0.7084
O ×4 at 0.1119 0.6383 0.5395
O ×4 at 0.1884 0.8856 0.8511
O ×4 at 0.3705 0.3853 0.9510
O ×4 at 0.2261 0.1456 0.6344
O ×4 at 0.2989 0.4036 0.6514
O ×4 at 0.3653 0.2392 0.7995
O ×4 at 0.3816 0.8301 0.5874
O ×4 at 0.4780 0.1349 0.9656
Volume 284.4 Å³ per formula unit, formation energy -5469 kJ/mol